# Relaxed crystal structures (calculated, machine-learned potential, ±0.03 eV/atom)

Tl2Mo3CPO12
Space group P1 (No. 1), 19 atoms in the conventional cell
Cell: a = 7.267 Å, b = 7.272 Å, c = 7.320 Å, α = 91.18 °, β = 118.36 °, γ = 119.92 °
Tl ×1 at 0.3173 0.1535 0.4769; neighbours 6 O at 2.89–3.07 Å
Tl ×1 at 0.1154 0.5590 0.6767; neighbours 9 O at 2.87–2.99 Å
Mo ×1 at 0.1041 0.5135 0.1696; neighbours 6 O at 1.70–2.18 Å
Mo ×1 at 0.5783 0.0641 0.1666; neighbours 6 O at 1.70–2.19 Å
Mo ×1 at 0.6518 0.5869 0.1656; neighbours 6 O at 1.70–2.27 Å
P ×1 at 0.7135 0.8688 0.5823; neighbours 3 O at 1.53 Å, 1 C at 1.81 Å
C ×1 at 0.9285 0.9454 0.8773; neighbours 1 P at 1.81 Å
O ×1 at 0.8604 0.4174 0.9005; neighbours 1 Mo at 1.70 Å, 2 Tl at 2.87–3.07 Å
O ×1 at 0.4743 0.0406 0.8984; neighbours 1 Mo at 1.70 Å, 2 Tl at 2.89–3.03 Å
O ×1 at 0.4827 0.4334 0.8964; neighbours 1 Mo at 1.70 Å, 2 Tl at 2.97–2.99 Å
O ×1 at 0.9622 0.2915 0.2680; neighbours 2 Mo at 1.81–2.11 Å, 2 Tl at 2.90–2.98 Å
O ×1 at 0.5941 0.3062 0.2652; neighbours 2 Mo at 1.82–2.09 Å, 2 Tl at 2.91–2.96 Å
O ×1 at 0.9730 0.6693 0.2676; neighbours 2 Mo at 1.82–2.10 Å, 2 Tl at 2.89–2.94 Å
O ×1 at 0.3108 0.4672 0.1439; neighbours 2 Mo at 1.78–2.10 Å
O ×1 at 0.2998 0.8323 0.1368; neighbours 2 Mo at 1.77–2.12 Å
O ×1 at 0.6776 0.8408 0.1448; neighbours 2 Mo at 1.78–2.11 Å
O ×1 at 0.4321 0.7247 0.5071; neighbours 1 P at 1.53 Å, 1 Mo at 2.18 Å, 1 Tl at 2.88 Å
O ×1 at 0.7765 0.0759 0.5085; neighbours 1 P at 1.53 Å, 1 Mo at 2.19 Å, 1 Tl at 2.87 Å
O ×1 at 0.7955 0.7335 0.5199; neighbours 1 P at 1.54 Å, 1 Mo at 2.27 Å, 1 Tl at 2.97 Å
Volume 277.7 Å³ per formula unit, formation energy -1.461 eV/atom

KBC4O8
Space group Cmcm (No. 63), 56 atoms in the conventional cell
Cell: a = 8.123 Å, b = 10.926 Å, c = 8.060 Å
K ×4 at 0.5000 0.5668 0.7500; neighbours 8 O at 2.71–3.02 Å
B ×4 at 0.5000 0.9320 0.2500; neighbours 4 O at 1.47 Å
C ×8 at 0.5000 0.7358 0.1549; neighbours 2 O at 1.20–1.32 Å, 1 C at 1.53 Å
C ×8 at 0.5943 0.8713 0.7500; neighbours 2 O at 1.20–1.32 Å, 1 C at 1.53 Å
O ×8 at 0.5000 0.8506 0.1049; neighbours 1 C at 1.32 Å, 1 B at 1.47 Å
O ×8 at 0.5000 0.6463 0.0681; neighbours 1 C at 1.20 Å, 2 K at 2.71–2.75 Å
O ×8 at 0.6789 0.7811 0.7500; neighbours 1 C at 1.20 Å, 1 K at 2.76 Å
O ×8 at 0.6444 0.0138 0.2500; neighbours 1 C at 1.32 Å, 1 B at 1.47 Å, 1 K at 3.02 Å
Volume 178.8 Å³ per formula unit, formation energy -1.631 eV/atom